## Bond lengths by coordination number (computed)

bond        neighbours  average length, median (Å)  average length, middle 80% (Å)  crystals  example
La(III)–Se  6           3.00                        2.95–3.02                       5         Ag2La4Se7
La(III)–Se  8           3.15                        3.12–3.18                       11        AgLa5Se8